Crystal structures (calculated, machine-learned potential, ±1.2 kcal/mol per atom)

### V2B3
Space group Cmcm (No. 63), 20 atoms in the conventional cell
Cell: a = 3.042 Å, b = 18.347 Å, c = 2.971 Å
V ×4 at 0.5000 0.2950 0.7500; neighbours 7 B at 2.21–2.32 Å, 10 V at 2.69–3.04 Å
V ×4 at 0.0000 0.0707 0.7500; neighbours 12 B at 2.29–2.36 Å, 8 V at 2.88–3.04 Å
B ×4 at 0.5000 0.1687 0.7500; neighbours 2 B at 1.76 Å, 7 V at 2.23–2.36 Å
B ×4 at 0.0000 0.3824 0.7500; neighbours 3 B at 1.73–1.76 Å, 6 V at 2.21–2.29 Å
B ×4 at 0.5000 0.0235 0.2500; neighbours 3 B at 1.72 Å, 6 V at 2.30 Å
Volume 41.5 Å³ per formula unit, formation energy -90 kcal/mol

---

### V3B4
Space group Immm (No. 71), 14 atoms in the conventional cell
Cell: a = 2.967 Å, b = 3.045 Å, c = 13.166 Å
V ×2 at 0.0000 0.0000 0.0000; neighbours 12 B at 2.29–2.36 Å, 8 V at 2.88–3.04 Å
V ×4 at 0.5000 0.0000 0.1876; neighbours 7 B at 2.21–2.32 Å, 10 V at 2.69–3.04 Å
B ×4 at 0.0000 0.5000 0.1365; neighbours 2 B at 1.75 Å, 7 V at 2.23–2.36 Å
B ×4 at 0.5000 0.5000 0.0655; neighbours 3 B at 1.73–1.75 Å, 6 V at 2.21–2.29 Å
Volume 59.5 Å³ per formula unit, formation energy -130 kcal/mol

---

### V3B100
Space group P222 (No. 16), 103 atoms in the conventional cell
Cell: a = 4.944 Å, b = 8.848 Å, c = 17.710 Å
V ×2 at 0.0000 0.0000 0.7505; neighbours 14 B at 2.23–2.47 Å
V ×1 at 0.5000 0.5000 0.5000; neighbours 14 B at 2.26–2.47 Å
B ×4 at 0.9118 0.9154 0.6321; neighbours 6 B at 1.73–1.89 Å, 1 V at 2.27 Å
B ×4 at 0.9172 0.9156 0.1329; neighbours 6 B at 1.70–1.88 Å, 1 V at 2.23 Å
B ×4 at 0.5888 0.4193 0.8850; neighbours 6 B at 1.68–1.86 Å
B ×4 at 0.5863 0.4149 0.3822; neighbours 6 B at 1.73–1.88 Å, 1 V at 2.26 Å
B ×4 at 0.0903 0.2356 0.7073; neighbours 6 B at 1.72–1.89 Å, 1 V at 2.26 Å
B ×4 at 0.0806 0.2343 0.2082; neighbours 6 B at 1.72–1.88 Å, 1 V at 2.23 Å
B ×4 at 0.4118 0.7287 0.9595; neighbours 6 B at 1.68–1.86 Å
B ×4 at 0.4135 0.7356 0.4576; neighbours 6 B at 1.73–1.88 Å, 1 V at 2.26 Å
B ×4 at 0.6191 0.8730 0.6862; neighbours 6 B at 1.70–1.82 Å, 1 V at 2.47 Å
B ×4 at 0.6248 0.8725 0.1864; neighbours 6 B at 1.71–1.83 Å, 1 V at 2.44 Å
B ×4 at 0.8938 0.3712 0.9346; neighbours 6 B at 1.70–1.81 Å
B ×4 at 0.8776 0.3730 0.4366; neighbours 6 B at 1.70–1.82 Å, 1 V at 2.45 Å
B ×2 at 0.5000 0.0000 0.7502; neighbours 4 B at 1.70 Å, 2 V at 2.47 Å
B ×1 at 0.0000 0.5000 0.5000; neighbours 4 B at 1.70 Å, 2 V at 2.47 Å
B ×1 at 0.0000 0.5000 0.0000; neighbours 4 B at 1.71 Å
B ×4 at 0.5932 0.9162 0.5860; neighbours 6 B at 1.75–1.90 Å
B ×4 at 0.5951 0.9143 0.0857; neighbours 6 B at 1.78–1.89 Å
B ×4 at 0.9071 0.4162 0.8354; neighbours 6 B at 1.74–1.87 Å
B ×4 at 0.9056 0.4163 0.3364; neighbours 6 B at 1.75–1.92 Å
B ×4 at 0.4109 0.3273 0.7082; neighbours 6 B at 1.76–1.92 Å
B ×4 at 0.4010 0.3289 0.2072; neighbours 6 B at 1.76–1.87 Å
B ×4 at 0.0928 0.8282 0.9580; neighbours 6 B at 1.75–1.89 Å
B ×4 at 0.0942 0.8274 0.4581; neighbours 6 B at 1.75–1.90 Å
B ×4 at 0.4162 0.7565 0.6281; neighbours 6 B at 1.67–1.82 Å
B ×4 at 0.4309 0.7543 0.1275; neighbours 6 B at 1.72–1.80 Å
B ×4 at 0.0852 0.2574 0.8786; neighbours 6 B at 1.70–1.83 Å
B ×4 at 0.0807 0.2563 0.3782; neighbours 6 B at 1.67–1.82 Å
Volume 774.7 Å³ per formula unit, formation energy 15 kcal/mol

---

### V3B2
Space group P4/mbm (No. 127), 10 atoms in the conventional cell
Cell: a = 5.719 Å, c = 3.014 Å
V ×2 at 0.0000 0.0000 0.0000; neighbours 4 B at 2.31 Å, 10 V at 2.59–3.01 Å
V ×4 at 0.6785 0.1785 0.5000; neighbours 6 B at 2.27 Å, 11 V at 2.59–3.01 Å
B ×4 at 0.8893 0.3893 0.0000; neighbours 1 B at 1.79 Å, 8 V at 2.27–2.31 Å
Volume 49.3 Å³ per formula unit, formation energy -81 kcal/mol

* * *

Crystal structures (±0.05 eV/atom)

VB2
Space group P6/mmm (No. 191), 3 atoms in the conventional cell
Cell: a = 2.987 Å, c = 3.038 Å
V ×1 at 0.0000 0.0000 0.0000; neighbours 12 B at 2.30 Å, 8 V at 2.99–3.04 Å
B ×2 at 0.3333 0.6667 0.5000; neighbours 3 B at 1.72 Å, 6 V at 2.30 Å
Volume 23.5 Å³ per formula unit, formation energy -0.723 eV/atom

WB2
Space group P6_3/mmc (No. 194), 12 atoms in the conventional cell
Cell: a = 3.000 Å, c = 13.997 Å
B ×4 at 0.3333 0.6667 0.5228; neighbours 3 B at 1.85 Å, 4 W at 2.21–2.34 Å
B ×2 at 0.0000 0.0000 0.2500; neighbours 3 B at 1.73 Å, 6 W at 2.36 Å
B ×2 at 0.6667 0.3333 0.2500; neighbours 3 B at 1.73 Å, 6 W at 2.36 Å
W ×4 at 0.3333 0.6667 0.1351; neighbours 10 B at 2.21–2.36 Å, 7 W at 3.00–3.22 Å
Volume 27.3 Å³ per formula unit, formation energy -0.299 eV/atom

W2B5
Space group R3m (No. 160), 42 atoms in the conventional cell
Cell: a = 2.997 Å, c = 47.049 Å
B ×3 at 0.3333 0.6667 0.1857; neighbours 4 B at 1.62–1.89 Å, 3 W at 2.31 Å
B ×3 at 0.0000 0.0000 0.0359; neighbours 6 B at 1.91 Å, 2 W at 2.31 Å
B ×3 at 0.6667 0.3333 0.2018; neighbours 6 B at 1.89–1.93 Å, 4 W at 2.35–2.87 Å
B ×3 at 0.3333 0.6667 0.0533; neighbours 4 B at 1.63–1.92 Å, 3 W at 2.29 Å
B ×3 at 0.3333 0.6667 0.9534; neighbours 3 B at 1.73 Å, 6 W at 2.34–2.39 Å
B ×3 at 0.6667 0.3333 0.9519; neighbours 3 B at 1.73 Å, 6 W at 2.34–2.39 Å
B ×3 at 0.6667 0.3333 0.8868; neighbours 4 B at 1.62–1.93 Å, 3 W at 2.28 Å
B ×3 at 0.3333 0.6667 0.1195; neighbours 3 B at 1.73 Å, 6 W at 2.34–2.37 Å
B ×3 at 0.6667 0.3333 0.1193; neighbours 3 B at 1.73 Å, 6 W at 2.35 Å
B ×3 at 0.3333 0.6667 0.0186; neighbours 4 B at 1.63–1.91 Å, 3 W at 2.29 Å
W ×3 at 0.0000 0.0000 0.1531; neighbours 12 B at 2.31–2.87 Å, 7 W at 3.00–3.20 Å
W ×3 at 0.0000 0.0000 0.9185; neighbours 10 B at 2.28–2.39 Å, 7 W at 3.00–3.21 Å
W ×3 at 0.0000 0.0000 0.9868; neighbours 10 B at 2.29–2.39 Å, 7 W at 3.00–3.21 Å
W ×3 at 0.0000 0.0000 0.0850; neighbours 10 B at 2.29–2.37 Å, 7 W at 3.00–3.20 Å
Volume 61.0 Å³ per formula unit, formation energy -0.131 eV/atom